# Mixtures of solids and their lowest-energy products at 0 K (computed, from a machine-learned potential)

Y2S3 + Os: no products of lower energy found
AlBr3 + 3 Li → Al + 3 LiBr   -537 ± 13 kJ/mol
CuCl2 + VCl5: no products of lower energy found


2 OsS2 + 11 P2S3 -> 5 P4S7 + 2 OsPS   −24 ± 20 kcal/mol
CdI2 + MgI2: no products of lower energy found